Relaxed crystal structures (computed, ±0.05 eV/atom)

### HgNSeO3
Space group P-1 (No. 2), 24 atoms in the conventional cell
Cell: a = 5.061 Å, b = 7.716 Å, c = 11.616 Å, α = 74.44 °, β = 89.32 °, γ = 71.59 °
Hg ×2 at 0.5744 0.4065 0.1609; neighbours 6 O at 2.12–2.76 Å
Hg ×2 at 0.0126 0.4040 0.6604; neighbours 6 O at 2.11–2.77 Å
Se ×2 at 0.9799 0.7128 0.0600; neighbours 3 O at 1.68–1.73 Å
Se ×2 at 0.3158 0.7120 0.5601; neighbours 3 O at 1.69–1.74 Å
N ×2 at 0.3356 0.9521 0.2803; neighbours 1 N at 1.10 Å
N ×2 at 0.6284 0.9396 0.7953; neighbours 1 N at 1.10 Å
O ×2 at 0.0022 0.4884 0.1347; neighbours 1 Se at 1.68 Å, 3 Hg at 2.43–2.76 Å
O ×2 at 0.5068 0.4872 0.6343; neighbours 1 Se at 1.69 Å, 3 Hg at 2.44–2.77 Å
O ×2 at 0.9483 0.8092 0.1771; neighbours 1 Se at 1.70 Å, 1 Hg at 2.11 Å
O ×2 at 0.2480 0.8068 0.6778; neighbours 1 Se at 1.70 Å, 1 Hg at 2.12 Å
O ×2 at 0.3293 0.6691 0.0330; neighbours 1 Se at 1.73 Å, 2 Hg at 2.17–2.48 Å
O ×2 at 0.0097 0.6680 0.5329; neighbours 1 Se at 1.74 Å, 2 Hg at 2.17–2.47 Å
Volume 103.3 Å³ per formula unit, formation energy -0.613 eV/atom

### Ho2Co14Al3
Space group P6_3/mmc (No. 194), 38 atoms in the conventional cell
Cell: a = 8.340 Å, c = 8.172 Å
Ho ×2 at 0.0000 0.0000 0.2500; neighbours 18 Co at 2.92–3.19 Å, 2 Ho at 4.09 Å
Ho ×2 at 0.3333 0.6667 0.7500; neighbours 14 Co at 2.94–3.13 Å, 6 Al at 3.16 Å
Al ×6 at 0.5000 0.5000 0.5000; neighbours 10 Co at 2.43–2.57 Å, 2 Ho at 3.16 Å
Co ×4 at 0.3333 0.6667 0.3897; neighbours 10 Co at 2.28–2.70 Å, 3 Al at 2.57 Å, 1 Ho at 2.94 Å
Co ×12 at 0.3261 0.3698 0.2500; neighbours 9 Co at 2.35–3.45 Å, 2 Al at 2.43 Å, 2 Ho at 2.92–3.00 Å
Co ×12 at 0.1623 0.8377 0.5154; neighbours 7 Co at 2.36–2.68 Å, 2 Al at 2.44 Å, 3 Ho at 3.03–3.19 Å
Volume 246.1 Å³ per formula unit, formation energy -0.200 eV/atom

### MgCrTiV2O10
Space group Pm (No. 6), 15 atoms in the conventional cell
Cell: a = 5.361 Å, b = 6.446 Å, c = 6.564 Å, β = 93.45 °
Mg ×1 at 0.9050 0.5000 0.0770; neighbours 4 O at 1.90–2.02 Å
Ti ×1 at 0.4708 0.5000 0.2618; neighbours 4 O at 1.76–1.86 Å
V ×1 at 0.3962 0.5000 0.7648; neighbours 5 O at 1.63–1.96 Å
V ×1 at 0.6057 0.0000 0.2285; neighbours 5 O at 1.59–2.00 Å
Cr ×1 at 0.5032 0.0000 0.7421; neighbours 4 O at 1.65 Å
O ×1 at 0.7093 0.0000 0.9407; neighbours 1 Cr at 1.66 Å, 1 V at 2.00 Å
O ×1 at 0.6992 0.5000 0.8103; neighbours 1 V at 1.63 Å, 1 Mg at 2.01 Å
O ×2 at 0.3196 0.2046 0.7543; neighbours 1 Cr at 1.65 Å, 1 V at 1.95 Å
O ×1 at 0.6553 0.0000 0.5309; neighbours 1 Cr at 1.65 Å, 1 V at 1.99 Å
O ×1 at 0.3054 0.5000 0.4857; neighbours 1 Ti at 1.76 Å, 1 V at 1.87 Å
O ×2 at 0.6989 0.7055 0.2270; neighbours 1 Ti at 1.83 Å, 1 V at 1.96 Å, 1 Mg at 2.02 Å
O ×1 at 0.3087 0.0000 0.2042; neighbours 1 V at 1.59 Å
O ×1 at 0.2513 0.5000 0.0312; neighbours 1 Ti at 1.86 Å, 1 Mg at 1.90 Å, 1 V at 1.96 Å
Volume 226.5 Å³ per formula unit, formation energy -2.352 eV/atom

### V6O7F5
Space group Pm (No. 6), 18 atoms in the conventional cell
Cell: a = 4.592 Å, b = 9.056 Å, c = 4.594 Å, β = 92.41 °
V ×2 at 0.9921 0.8261 0.0134; neighbours 3 O at 1.89–1.93 Å, 3 F at 2.02–2.06 Å
V ×1 at 0.9557 0.5000 0.9908; neighbours 3 O at 1.83–1.92 Å, 3 F at 2.03–2.08 Å
V ×1 at 0.4987 0.0000 0.5095; neighbours 4 O at 1.94 Å, 2 F at 2.02 Å
V ×2 at 0.5258 0.6768 0.4842; neighbours 4 O at 1.88–1.98 Å, 2 F at 2.10–2.13 Å
O ×2 at 0.8037 0.3344 0.1969; neighbours 3 V at 1.88–1.92 Å
O ×2 at 0.7076 0.8388 0.7037; neighbours 3 V at 1.89–1.95 Å
O ×1 at 0.6836 0.5000 0.6879; neighbours 3 V at 1.83–1.98 Å
O ×2 at 0.3025 0.8370 0.3077; neighbours 3 V at 1.93–1.94 Å
F ×1 at 0.8018 0.0000 0.2042; neighbours 3 V at 2.02 Å
F ×1 at 0.3015 0.5000 0.2818; neighbours 3 V at 2.03–2.10 Å
F ×1 at 0.1983 0.0000 0.8191; neighbours 3 V at 2.02–2.06 Å
F ×2 at 0.1985 0.6638 0.7976; neighbours 3 V at 2.03–2.13 Å
Volume 190.9 Å³ per formula unit, formation energy -2.756 eV/atom

* * *

Relaxed crystal structures (±1.2 kcal/mol per atom)

### Mg3Zn
Space group Pmm2 (No. 25), 4 atoms in the conventional cell
Cell: a = 3.151 Å, b = 4.899 Å, c = 5.247 Å
Mg ×1 at 0.0000 0.5000 0.6718; neighbours 4 Zn at 3.04–3.08 Å, 8 Mg at 3.04–3.15 Å
Mg ×1 at 0.0000 0.0000 0.3235; neighbours 8 Mg at 3.00–3.15 Å, 4 Zn at 3.03 Å
Mg ×1 at 0.5000 0.0000 0.8376; neighbours 10 Mg at 3.00–3.15 Å, 2 Zn at 3.00 Å
Zn ×1 at 0.5000 0.5000 0.1671; neighbours 10 Mg at 3.00–3.08 Å
Volume 81.0 Å³ per formula unit, formation energy 1 kcal/mol

### MgFe12O12F12
Space group Cm (No. 8), 74 atoms in the conventional cell
Cell: a = 28.210 Å, b = 3.036 Å, c = 9.528 Å, β = 94.40 °
Mg ×2 at 0.7384 0.5000 0.8706; neighbours 2 O at 1.97–2.05 Å, 4 F at 2.00–2.06 Å
Fe ×2 at 0.3374 0.5000 0.9712; neighbours 5 O at 1.90–2.11 Å, 1 F at 2.20 Å
Fe ×2 at 0.4915 0.5000 0.0266; neighbours 3 O at 1.90 Å, 3 F at 2.08–2.12 Å
Fe ×2 at 0.6517 0.5000 0.0467; neighbours 6 F at 1.93–2.26 Å
Fe ×2 at 0.4103 0.0000 0.2188; neighbours 3 O at 1.90 Å, 3 F at 2.07–2.11 Å
Fe ×2 at 0.5656 0.0000 0.2739; neighbours 3 O at 1.89 Å, 3 F at 2.07–2.12 Å
Fe ×2 at 0.7724 0.5000 0.2131; neighbours 3 O at 1.82–1.85 Å, 1 F at 1.88 Å
Fe ×2 at 0.4973 0.5000 0.5051; neighbours 3 O at 1.90 Å, 3 F at 2.07–2.09 Å
Fe ×2 at 0.3327 0.5000 0.4878; neighbours 4 O at 1.88–2.02 Å, 2 F at 2.09 Å
Fe ×2 at 0.6510 0.5000 0.5623; neighbours 3 O at 1.90 Å, 3 F at 2.06–2.14 Å
Fe ×2 at 0.4058 0.0000 0.7372; neighbours 3 O at 1.88–1.90 Å, 3 F at 2.10–2.12 Å
Fe ×2 at 0.5691 0.0000 0.7523; neighbours 3 O at 1.88–1.89 Å, 3 F at 2.07–2.17 Å
Fe ×2 at 0.7472 0.0000 0.5925; neighbours 4 O at 2.04–2.07 Å, 2 F at 2.07–2.16 Å
O ×2 at 0.4595 0.0000 0.0938; neighbours 3 Fe at 1.90 Å
O ×2 at 0.7909 0.5000 0.0316; neighbours 3 Fe at 1.85–2.11 Å, 1 Mg at 2.05 Å
O ×2 at 0.3762 0.5000 0.1435; neighbours 3 Fe at 1.90 Å
O ×2 at 0.5418 0.5000 0.1713; neighbours 3 Fe at 1.90 Å
O ×2 at 0.7891 0.0000 0.3099; neighbours 3 Fe at 1.82–2.02 Å
O ×2 at 0.5246 0.0000 0.4211; neighbours 3 Fe at 1.89–1.90 Å
O ×2 at 0.7939 0.5000 0.5483; neighbours 4 Fe at 1.98–2.07 Å
O ×2 at 0.6209 0.0000 0.6368; neighbours 3 Fe at 1.89 Å
O ×2 at 0.3799 0.5000 0.6389; neighbours 3 Fe at 1.88 Å
O ×2 at 0.5376 0.5000 0.6759; neighbours 3 Fe at 1.88–1.91 Å
O ×2 at 0.7098 0.5000 0.6750; neighbours 3 Fe at 1.90–2.04 Å, 1 Mg at 1.97 Å
O ×2 at 0.3648 0.0000 0.8841; neighbours 3 Fe at 1.88–1.92 Å
F ×2 at 0.6213 0.0000 0.1450; neighbours 3 Fe at 2.01–2.07 Å
F ×2 at 0.7056 0.5000 0.1848; neighbours 2 Fe at 1.88–1.93 Å
F ×2 at 0.4441 0.5000 0.3432; neighbours 3 Fe at 2.07–2.11 Å
F ×2 at 0.6069 0.5000 0.3798; neighbours 3 Fe at 2.06–2.12 Å
F ×2 at 0.3683 0.0000 0.3877; neighbours 3 Fe at 2.07–2.09 Å
F ×2 at 0.6871 0.0000 0.4534; neighbours 3 Fe at 2.07–2.14 Å
F ×2 at 0.4585 0.0000 0.5933; neighbours 3 Fe at 2.09 Å
F ×2 at 0.4482 0.5000 0.8397; neighbours 3 Fe at 2.08–2.12 Å
F ×2 at 0.7777 0.0000 0.8076; neighbours 2 Mg at 2.00 Å, 2 Fe at 2.16–2.20 Å
F ×2 at 0.6064 0.5000 0.8802; neighbours 3 Fe at 1.96–2.17 Å
F ×2 at 0.5273 0.0000 0.9212; neighbours 3 Fe at 2.07–2.12 Å
F ×2 at 0.6974 0.0000 0.9438; neighbours 2 Mg at 2.06 Å, 2 Fe at 2.26 Å
Volume 406.8 Å³ per formula unit, formation energy -1821 kcal/mol

### Dy4IrIn
Space group F-43m (No. 216), 96 atoms in the conventional cell
Cell: a = 13.516 Å
Dy ×16 at 0.3494 0.6506 0.3494; neighbours 3 Ir at 2.83 Å, 3 In at 3.41 Å, 9 Dy at 3.42–3.80 Å
Dy ×24 at 0.6920 0.5000 0.0000; neighbours 2 Ir at 2.78 Å, 2 In at 3.43 Å, 10 Dy at 3.56–3.67 Å
Dy ×24 at 0.5600 0.7500 0.2500; neighbours 2 In at 3.22 Å, 10 Dy at 3.42–3.63 Å, 2 Ir at 3.42 Å
In ×16 at 0.5824 0.4176 0.5824; neighbours 3 In at 3.15 Å, 9 Dy at 3.22–3.43 Å
Ir ×16 at 0.6408 0.3592 0.1408; neighbours 9 Dy at 2.78–3.42 Å
Volume 154.3 Å³ per formula unit, formation energy -84 kcal/mol
Same arrangement of atoms: MgTm4Rh, Pr4IrCd, MgHo4Ru, MgEr4Co

### Hf3Bi
Space group I4/mmm (No. 139), 8 atoms in the conventional cell
Cell: a = 4.347 Å, c = 9.409 Å
Hf ×4 at 0.5000 0.0000 0.7500; neighbours 12 Hf at 3.07–4.35 Å, 4 Bi at 3.20 Å
Hf ×2 at 0.5000 0.5000 0.0000; neighbours 4 Bi at 3.07 Å, 12 Hf at 3.20–4.35 Å
Bi ×2 at 0.5000 0.5000 0.5000; neighbours 12 Hf at 3.07–3.20 Å
Volume 88.9 Å³ per formula unit, formation energy -11 kcal/mol
Same arrangement of atoms: Tb3Bi, Hf3Tl, BeZr3

### MgH2Cl2O
Space group Pnma (No. 62), 24 atoms in the conventional cell
Cell: a = 8.839 Å, b = 3.606 Å, c = 11.310 Å
Mg ×4 at 0.6837 0.7500 0.4805; neighbours 1 O at 1.99 Å, 5 Cl at 2.47–2.53 Å
H ×4 at 0.9451 0.7500 0.3588; neighbours 1 O at 0.97 Å
H ×4 at 0.8118 0.7500 0.2670; neighbours 1 O at 0.97 Å
Cl ×4 at 0.3096 0.2500 0.9081; neighbours 2 Mg at 2.47 Å
Cl ×4 at 0.9653 0.7500 0.8752; neighbours 3 Mg at 2.53 Å
O ×4 at 0.8362 0.7500 0.3504; neighbours 2 H at 0.97 Å, 1 Mg at 1.99 Å
Volume 90.1 Å³ per formula unit, formation energy -238 kcal/mol

### PrPb2
Space group C2/m (No. 12), 6 atoms in the conventional cell
Cell: a = 5.562 Å, b = 10.970 Å, c = 3.791 Å, β = 132.07 °
Pr ×2 at 0.0000 0.0000 0.5000; neighbours 10 Pb at 3.41–3.51 Å, 4 Pr at 3.79–4.13 Å
Pb ×4 at 0.0000 0.6800 0.5000; neighbours 4 Pb at 3.18–3.21 Å, 5 Pr at 3.41–3.51 Å
Volume 85.9 Å³ per formula unit, formation energy -31 kcal/mol

### AgV6O15
Space group Cm (No. 8), 44 atoms in the conventional cell
Cell: a = 15.280 Å, b = 3.608 Å, c = 9.992 Å, β = 110.03 °
V ×2 at 0.8799 0.0000 0.8778; neighbours 6 O at 1.61–2.29 Å
V ×2 at 0.6144 0.5000 0.1183; neighbours 6 O at 1.60–2.36 Å
V ×2 at 0.6631 0.0000 0.9029; neighbours 6 O at 1.61–2.30 Å
V ×2 at 0.8401 0.5000 0.1027; neighbours 6 O at 1.57–2.35 Å
V ×2 at 0.7094 0.0000 0.5872; neighbours 6 O at 1.60–2.67 Å
V ×2 at 0.7863 0.5000 0.4088; neighbours 6 O at 1.61–2.56 Å
Ag ×2 at 0.5055 0.5000 0.5946; neighbours 7 O at 2.45–2.52 Å
O ×2 at 0.7403 0.5000 0.5719; neighbours 3 V at 1.88–1.98 Å
O ×2 at 0.7562 0.0000 0.4251; neighbours 3 V at 1.88–1.98 Å
O ×2 at 0.5979 0.0000 0.5276; neighbours 1 V at 1.60 Å, 2 Ag at 2.52 Å
O ×2 at 0.8979 0.5000 0.4777; neighbours 1 V at 1.61 Å, 2 Ag at 2.45 Å
O ×2 at 0.8677 0.5000 0.9221; neighbours 3 V at 1.88–1.99 Å
O ×2 at 0.6365 0.0000 0.0795; neighbours 3 V at 1.90–1.94 Å
O ×2 at 0.7370 0.0000 0.7755; neighbours 3 V at 1.78–2.07 Å
O ×2 at 0.7652 0.5000 0.2226; neighbours 3 V at 1.78–2.18 Å
O ×2 at 0.9999 0.0000 0.0048; neighbours 2 V at 1.73–1.84 Å
O ×2 at 0.8933 0.0000 0.7251; neighbours 2 V at 1.61–2.67 Å, 1 Ag at 2.49 Å
O ×2 at 0.6100 0.5000 0.2760; neighbours 2 V at 1.60–2.56 Å
O ×2 at 0.5621 0.0000 0.7789; neighbours 1 V at 1.61 Å, 2 Ag at 2.51 Å
O ×2 at 0.9399 0.5000 0.2205; neighbours 1 V at 1.57 Å
O ×2 at 0.6857 0.5000 0.9427; neighbours 4 V at 1.85–2.36 Å
O ×2 at 0.8155 0.0000 0.0541; neighbours 4 V at 1.87–2.30 Å
Volume 258.8 Å³ per formula unit, formation energy -1133 kcal/mol

### La2AgSb3
Space group P4/mmm (No. 123), 6 atoms in the conventional cell
Cell: a = 3.149 Å, c = 18.446 Å
La ×2 at 0.0000 0.0000 0.1636; neighbours 5 Ag at 3.02–4.36 Å, 8 La at 3.15–4.45 Å, 1 Sb at 3.18 Å
Ag ×1 at 0.0000 0.0000 0.0000; neighbours 10 La at 3.02–4.36 Å, 4 Ag at 3.15 Å
Sb ×1 at 0.0000 0.0000 0.5000; neighbours 6 Sb at 3.02–3.15 Å
Sb ×2 at 0.0000 0.0000 0.6638; neighbours 5 Sb at 3.02–3.15 Å, 1 La at 3.18 Å
Volume 182.9 Å³ per formula unit, formation energy 46 kcal/mol